Crystal structures (computed, from a machine-learned potential, ±0.7 kcal/mol per atom)

### Li4MnWSb2O12
Space group P1 (No. 1), 20 atoms in the conventional cell
Cell: a = 5.014 Å, b = 5.327 Å, c = 7.320 Å, α = 94.71 °, β = 90.07 °, γ = 90.04 °
Li ×1; neighbours 6 O at 1.89–2.42 Å
Li ×1; neighbours 6 O at 1.87–2.41 Å
Li ×1; neighbours 6 O at 1.88–2.39 Å
Li ×1; neighbours 6 O at 1.99–2.15 Å
Mn ×1; neighbours 6 O at 1.87–1.95 Å
Sb ×1; neighbours 6 O at 1.95–2.03 Å
Sb ×1; neighbours 6 O at 1.94–2.03 Å
W ×1; neighbours 6 O at 1.86–1.93 Å
O ×1; neighbours 1 Mn at 1.87 Å, 1 Sb at 1.96 Å, 2 Li at 1.99–2.29 Å
O ×1; neighbours 2 Li at 1.92–2.39 Å, 1 W at 1.93 Å, 1 Sb at 1.96 Å
O ×1; neighbours 1 W at 1.88 Å, 1 Sb at 2.03 Å, 2 Li at 2.07–2.41 Å
O ×1; neighbours 3 Li at 1.89–2.37 Å, 1 Mn at 1.93 Å, 1 Sb at 1.96 Å
O ×1; neighbours 1 W at 1.92 Å, 2 Li at 1.97–2.34 Å, 1 Sb at 1.99 Å
O ×1; neighbours 2 Li at 1.92–2.20 Å, 1 Mn at 1.92 Å, 1 Sb at 1.96 Å
O ×1; neighbours 2 Li at 1.94–2.15 Å, 1 Sb at 1.94 Å, 1 Mn at 1.94 Å
O ×1; neighbours 1 W at 1.90 Å, 1 Sb at 1.97 Å, 1 Li at 2.01 Å
O ×1; neighbours 1 Mn at 1.87 Å, 2 Li at 1.88–2.20 Å, 1 Sb at 1.95 Å
O ×1; neighbours 1 W at 1.93 Å, 1 Sb at 1.95 Å, 1 Li at 1.96 Å
O ×1; neighbours 1 W at 1.86 Å, 2 Li at 2.02–2.42 Å, 1 Sb at 2.03 Å
O ×1; neighbours 3 Li at 1.87–2.36 Å, 1 Sb at 1.95 Å, 1 Mn at 1.95 Å
Volume 194.8 Å³ per formula unit, formation energy −929 kcal/mol

### Li2MnSe2O6
Space group C2/m (No. 12), 22 atoms in the conventional cell
Cell: a = 9.558 Å, b = 5.512 Å, c = 7.335 Å, β = 129.98 °
Li ×4; neighbours 5 O at 2.08–2.10 Å
Mn ×2; neighbours 6 O at 2.13–2.21 Å
Se ×4; neighbours 3 O at 1.67–1.70 Å
O ×8; neighbours 1 Se at 1.70 Å, 2 Li at 2.08–2.10 Å, 1 Mn at 2.21 Å
O ×4; neighbours 1 Se at 1.67 Å, 1 Li at 2.09 Å, 1 Mn at 2.13 Å
Volume 148.1 Å³ per formula unit, formation energy −398 kcal/mol

### Li5Mn5Se8O24
Space group P-1 (No. 2), 84 atoms in the conventional cell
Cell: a = 8.283 Å, b = 10.385 Å, c = 13.522 Å, α = 82.25 °, β = 82.94 °, γ = 74.14 °
Li ×2; neighbours 4 O at 1.93–2.16 Å
Li ×2; neighbours 4 O at 1.89–2.02 Å
Li ×2; neighbours 5 O at 2.03–2.32 Å
Li ×2; neighbours 5 O at 1.94–2.46 Å
Li ×2; neighbours 4 O at 1.90–1.99 Å
Mn ×2; neighbours 6 O at 1.91–2.32 Å
Mn ×2; neighbours 6 O at 2.08–2.27 Å
Mn ×2; neighbours 6 O at 2.12–2.27 Å
Mn ×2; neighbours 6 O at 2.10–2.27 Å
Mn ×2; neighbours 6 O at 2.12–2.28 Å
Se ×2; neighbours 3 O at 1.67–1.71 Å
Se ×2; neighbours 3 O at 1.68–1.72 Å
Se ×2; neighbours 3 O at 1.66–1.74 Å
Se ×2; neighbours 3 O at 1.68–1.74 Å
Se ×2; neighbours 3 O at 1.65–1.74 Å
Se ×2; neighbours 3 O at 1.66–1.74 Å
Se ×2; neighbours 3 O at 1.68–1.71 Å
Se ×2; neighbours 3 O at 1.67–1.71 Å
O ×2; neighbours 1 Se at 1.68 Å, 1 Mn at 2.08 Å, 1 Li at 2.09 Å
O ×2; neighbours 1 Se at 1.69 Å, 2 Mn at 2.17–2.27 Å
O ×2; neighbours 1 Se at 1.68 Å, 2 Li at 2.09–2.12 Å, 1 Mn at 2.19 Å
O ×2; neighbours 1 Se at 1.72 Å, 1 Mn at 1.91 Å
O ×2; neighbours 1 Se at 1.71 Å, 2 Mn at 2.10–2.14 Å
O ×2; neighbours 1 Se at 1.68 Å, 1 Li at 2.01 Å, 1 Mn at 2.12 Å
O ×2; neighbours 1 Se at 1.67 Å, 2 Li at 1.89–2.32 Å
O ×2; neighbours 1 Se at 1.74 Å, 2 Mn at 1.95–2.21 Å
O ×2; neighbours 1 Se at 1.74 Å, 1 Li at 1.96 Å, 2 Mn at 2.24–2.32 Å
O ×2; neighbours 1 Se at 1.73 Å, 1 Li at 1.92 Å, 2 Mn at 2.26–2.28 Å
O ×2; neighbours 1 Se at 1.68 Å, 2 Li at 1.94–2.02 Å, 1 Mn at 2.27 Å
O ×2; neighbours 1 Se at 1.66 Å, 1 Li at 1.93 Å
O ×2; neighbours 1 Se at 1.74 Å, 1 Mn at 1.93 Å, 2 Li at 2.13–2.46 Å
O ×2; neighbours 1 Se at 1.74 Å, 1 Li at 1.99 Å, 2 Mn at 2.22–2.32 Å
O ×2; neighbours 1 Se at 1.73 Å, 1 Li at 1.94 Å, 2 Mn at 2.24–2.27 Å
O ×2; neighbours 1 Se at 1.66 Å, 2 Li at 1.90–1.99 Å
O ×2; neighbours 1 Se at 1.71 Å, 2 Mn at 2.09–2.18 Å
O ×2; neighbours 1 Se at 1.71 Å, 2 Mn at 2.16–2.20 Å
O ×2; neighbours 1 Se at 1.65 Å, 1 Li at 1.94 Å
O ×2; neighbours 1 Se at 1.71 Å, 1 Li at 2.16 Å, 2 Mn at 2.21 Å
O ×2; neighbours 1 Se at 1.71 Å, 1 Mn at 1.92 Å
O ×2; neighbours 1 Se at 1.68 Å, 1 Li at 2.03 Å, 1 Mn at 2.12 Å
O ×2; neighbours 1 Se at 1.67 Å, 1 Li at 2.08 Å, 1 Mn at 2.12 Å
O ×2; neighbours 1 Se at 1.69 Å, 1 Li at 1.92 Å, 1 Mn at 2.20 Å
Volume 552.1 Å³ per formula unit, formation energy −1535 kcal/mol

### Li2MnSiO4
Space group Pc (No. 7), 16 atoms in the conventional cell
Cell: a = 4.966 Å, b = 5.424 Å, c = 7.975 Å, β = 128.34 °
Li ×2; neighbours 4 O at 1.91–2.03 Å
Li ×2; neighbours 4 O at 1.94–2.06 Å
Mn ×2; neighbours 4 O at 2.03–2.07 Å
Si ×2; neighbours 4 O at 1.63 Å
O ×2; neighbours 1 Si at 1.63 Å, 2 Li at 1.94–1.98 Å, 1 Mn at 2.04 Å
O ×2; neighbours 1 Si at 1.64 Å, 2 Li at 1.97–2.02 Å, 1 Mn at 2.03 Å
O ×2; neighbours 1 Si at 1.64 Å, 2 Li at 2.03–2.06 Å, 1 Mn at 2.07 Å
O ×2; neighbours 1 Si at 1.63 Å, 2 Li at 1.91–1.94 Å, 1 Mn at 2.03 Å
Volume 84.3 Å³ per formula unit, formation energy −495 kcal/mol